Crystal structures (calculated, machine-learned potential, ±0.03 eV per atom)

CaSnSiO5
Space group P-1 (No. 2), 16 atoms in the conventional cell
Cell: a = 5.534 Å, b = 5.550 Å, c = 7.126 Å, α = 103.92 °, β = 103.67 °, γ = 106.25 °
Ca ×2; neighbours 8 O at 2.22–3.11 Å
Si ×2; neighbours 4 O at 1.63 Å
Sn ×1; neighbours 6 O at 1.94–2.09 Å
Sn ×1; neighbours 6 O at 1.94–2.09 Å
O ×2; neighbours 2 Sn at 1.94 Å, 1 Ca at 2.22 Å
O ×2; neighbours 1 Si at 1.64 Å, 1 Sn at 2.08 Å, 2 Ca at 2.41–3.11 Å
O ×2; neighbours 1 Si at 1.63 Å, 1 Sn at 2.08 Å, 1 Ca at 2.40 Å
O ×2; neighbours 1 Si at 1.64 Å, 1 Sn at 2.09 Å, 2 Ca at 2.43–2.76 Å
O ×2; neighbours 1 Si at 1.64 Å, 1 Sn at 2.09 Å, 2 Ca at 2.43–2.70 Å
Volume 96.4 Å³ per formula unit, formation energy −23.09 eV per formula unit

CaSnSi3O11
Space group Pnna (No. 52), 64 atoms in the conventional cell
Cell: a = 14.421 Å, b = 11.560 Å, c = 5.210 Å
Ca ×4; neighbours 6 O at 2.26–2.73 Å
Si ×4; neighbours 4 O at 1.61 Å
Si ×8; neighbours 4 O at 1.59–1.63 Å
Sn ×4; neighbours 6 O at 1.98–2.09 Å
O ×8; neighbours 1 Si at 1.59 Å, 1 Sn at 1.98 Å
O ×8; neighbours 2 Si at 1.61–1.63 Å
O ×8; neighbours 1 Si at 1.63 Å, 1 Sn at 2.09 Å, 1 Ca at 2.32 Å
O ×8; neighbours 1 Si at 1.62 Å, 1 Sn at 2.06 Å, 1 Ca at 2.26 Å
O ×8; neighbours 1 O at 1.20 Å, 1 Ca at 2.73 Å
O ×4; neighbours 2 Si at 1.61 Å
Volume 217.2 Å³ per formula unit, formation energy −41.30 eV per formula unit

CaSnSiO5
Space group C2/c (No. 15), 32 atoms in the conventional cell
Cell: a = 6.652 Å, b = 8.868 Å, c = 7.126 Å, β = 113.45 °
Ca ×4; neighbours 7 O at 2.22–2.72 Å
Si ×4; neighbours 4 O at 1.63 Å
Sn ×4; neighbours 6 O at 1.94–2.09 Å
O ×8; neighbours 1 Si at 1.64 Å, 1 Sn at 2.09 Å, 2 Ca at 2.43–2.72 Å
O ×8; neighbours 1 Si at 1.63 Å, 1 Sn at 2.08 Å, 1 Ca at 2.41 Å
O ×4; neighbours 2 Sn at 1.94 Å, 1 Ca at 2.22 Å
Volume 96.4 Å³ per formula unit, formation energy −23.09 eV per formula unit

Ca4Ti3SnSi4O20
Space group P-1 (No. 2), 32 atoms in the conventional cell
Cell: a = 5.438 Å, b = 5.472 Å, c = 12.938 Å, α = 92.25 °, β = 92.66 °, γ = 106.07 °
Ca ×2; neighbours 8 O at 2.25–3.09 Å
Ca ×2; neighbours 8 O at 2.26–3.07 Å
Ti ×1; neighbours 6 O at 1.85–2.03 Å
Ti ×2; neighbours 6 O at 1.83–2.03 Å
Si ×2; neighbours 4 O at 1.63 Å
Si ×2; neighbours 4 O at 1.63 Å
Sn ×1; neighbours 6 O at 1.96–2.07 Å
O ×2; neighbours 1 Si at 1.63 Å, 1 Ti at 1.99 Å, 2 Ca at 2.43–3.09 Å
O ×2; neighbours 1 Si at 1.63 Å, 1 Ti at 2.00 Å, 2 Ca at 2.41–3.07 Å
O ×2; neighbours 1 Si at 1.63 Å, 1 Sn at 2.05 Å, 1 Ca at 2.39 Å
O ×2; neighbours 1 Si at 1.63 Å, 1 Ti at 1.98 Å, 1 Ca at 2.40 Å
O ×2; neighbours 2 Ti at 1.85 Å, 1 Ca at 2.26 Å
O ×2; neighbours 1 Ti at 1.83 Å, 1 Sn at 1.96 Å, 1 Ca at 2.25 Å
O ×2; neighbours 1 Si at 1.63 Å, 1 Sn at 2.07 Å, 2 Ca at 2.42–2.77 Å
O ×2; neighbours 1 Si at 1.63 Å, 1 Ti at 2.03 Å, 2 Ca at 2.42–2.60 Å
O ×2; neighbours 1 Si at 1.64 Å, 1 Ti at 2.01 Å, 2 Ca at 2.42–2.55 Å
O ×2; neighbours 1 Si at 1.64 Å, 1 Ti at 2.03 Å, 2 Ca at 2.39–2.61 Å
Volume 369.0 Å³ per formula unit, formation energy −104.34 eV per formula unit

Sr2CaV2Si4O14
Space group C2 (No. 5), 46 atoms in the conventional cell
Cell: a = 14.557 Å, b = 5.419 Å, c = 7.270 Å, β = 93.70 °
Sr ×4; neighbours 11 O at 2.55–3.18 Å
Ca ×2; neighbours 8 O at 2.13–2.89 Å
V ×4; neighbours 5 O at 1.79–2.20 Å
Si ×4; neighbours 4 O at 1.60–1.65 Å
Si ×4; neighbours 4 O at 1.60–1.67 Å
O ×4; neighbours 2 Si at 1.65 Å, 2 Sr at 2.81–2.96 Å
O ×2; neighbours 2 Si at 1.61 Å, 2 Ca at 2.53–2.89 Å
O ×2; neighbours 2 Si at 1.60 Å
O ×4; neighbours 1 Si at 1.60 Å, 1 V at 2.10 Å, 1 Ca at 2.66 Å, 2 Sr at 2.71–3.18 Å
O ×4; neighbours 1 Si at 1.62 Å, 1 V at 1.97 Å, 2 Sr at 2.55–2.68 Å
O ×4; neighbours 1 V at 1.79 Å, 1 Ca at 2.13 Å, 1 Sr at 2.84 Å
O ×4; neighbours 1 Si at 1.61 Å, 1 V at 1.98 Å, 2 Sr at 2.61–2.64 Å
O ×4; neighbours 1 Si at 1.60 Å, 1 V at 2.20 Å, 1 Ca at 2.44 Å, 2 Sr at 2.97–3.02 Å
Volume 286.1 Å³ per formula unit, formation energy −69.30 eV per formula unit

CaTiSiO5
Space group P2_1/c (No. 14), 32 atoms in the conventional cell
Cell: a = 6.399 Å, b = 9.459 Å, c = 8.562 Å, β = 128.07 °
Ca ×4; neighbours 8 O at 2.31–2.62 Å
Ti ×4; neighbours 4 O at 1.71–2.12 Å
Si ×4; neighbours 3 O at 1.65–1.77 Å
O ×4; neighbours 1 Ti at 1.71 Å, 2 Ca at 2.31–2.56 Å
O ×4; neighbours 1 O at 1.50 Å, 1 Ti at 2.12 Å, 2 Ca at 2.35–2.55 Å
O ×4; neighbours 1 Si at 1.65 Å, 1 Ti at 1.95 Å, 1 Ca at 2.44 Å
O ×4; neighbours 1 O at 1.50 Å, 1 Si at 1.77 Å, 2 Ca at 2.43–2.62 Å
O ×4; neighbours 1 Si at 1.67 Å, 1 Ti at 1.88 Å, 1 Ca at 2.52 Å
Volume 102.0 Å³ per formula unit, formation energy −19.25 eV per formula unit

Ca2TiSiO6
Space group Fm-3m (No. 225), 40 atoms in the conventional cell
Cell: a = 7.385 Å
Ca ×8; neighbours 12 O at 2.61 Å
Ti ×4; neighbours 6 O at 1.92 Å
Si ×4; neighbours 6 O at 1.77 Å
O ×24; neighbours 1 Si at 1.77 Å, 1 Ti at 1.92 Å, 4 Ca at 2.61 Å
Volume 100.7 Å³ per formula unit, formation energy −33.48 eV per formula unit

Ca3Ti2Si4O14
Space group Cc (No. 9), 92 atoms in the conventional cell
Cell: a = 16.933 Å, b = 7.683 Å, c = 10.037 Å, β = 123.72 °
Ca ×4; neighbours 8 O at 2.22–2.97 Å
Ca ×4; neighbours 8 O at 2.25–2.97 Å
Ca ×4; neighbours 7 O at 2.33–3.13 Å
Ti ×4; neighbours 6 O at 1.88–2.17 Å
Ti ×4; neighbours 6 O at 1.86–2.18 Å
Si ×4; neighbours 4 O at 1.59–1.66 Å
Si ×4; neighbours 4 O at 1.59–1.67 Å
Si ×4; neighbours 4 O at 1.59–1.66 Å
Si ×4; neighbours 4 O at 1.60–1.67 Å
O ×4; neighbours 1 Si at 1.61 Å, 1 Ti at 2.18 Å, 2 Ca at 2.33–2.51 Å
O ×4; neighbours 2 Ti at 1.88–1.94 Å, 1 Ca at 2.25 Å
O ×4; neighbours 1 Si at 1.60 Å, 1 Ti at 2.05 Å, 1 Ca at 2.36 Å
O ×4; neighbours 1 Si at 1.61 Å, 2 Ti at 2.13 Å, 1 Ca at 2.54 Å
O ×4; neighbours 2 Si at 1.66 Å, 2 Ca at 2.65–2.97 Å
O ×4; neighbours 1 Si at 1.61 Å, 2 Ti at 2.10–2.17 Å, 1 Ca at 2.52 Å
O ×4; neighbours 2 Si at 1.66 Å, 2 Ca at 2.65–2.97 Å
O ×4; neighbours 2 Si at 1.65 Å, 1 Ca at 2.58 Å
O ×4; neighbours 2 Ti at 1.86–2.00 Å, 2 Ca at 2.22–3.13 Å
O ×4; neighbours 1 Si at 1.59 Å, 3 Ca at 2.38–2.76 Å
O ×4; neighbours 2 Si at 1.65–1.67 Å, 1 Ca at 2.57 Å
O ×4; neighbours 1 Si at 1.59 Å, 3 Ca at 2.35–2.83 Å
O ×4; neighbours 1 Si at 1.59 Å, 1 Ti at 2.12 Å, 1 Ca at 2.34 Å
O ×4; neighbours 1 Si at 1.61 Å, 1 Ti at 2.18 Å, 2 Ca at 2.34–2.51 Å
Volume 271.5 Å³ per formula unit, formation energy −76.00 eV per formula unit